Lowest-energy products of mixtures of solids, 0 K (computed, machine-learned potential)

SrS + Pu: no products of lower energy found
BCl3 + WCl4: no products of lower energy found
Sc2Se3 + 2 Dy → Sc + 2 DySe + ScSe   −1.94 ± 0.3 eV
FeF3 + XeF2: no products of lower energy found
BaBr2 + IrBr3: no products of lower energy found
MgBr2 + Ag: no products of lower energy found
Al2Se3 + Hg: no products of lower energy found
Cr2O3 + CO2: no products of lower energy found

---

SrS + Ho2S3 = SrHo2S4   -7 ± 4 kcal/mol
IrSe2 + Er2Se3: no products of lower energy found
HgS + SnS: no products of lower energy found
3 BiI3 + 6 TlI = Tl3Bi2I9 + Tl3BiI6   -8 ± 4 kcal/mol
3 Ag2O + 2 Ga = 6 Ag + Ga2O3   -238 ± 5 kcal/mol
2 Ag2Se + Os = 4 Ag + OsSe2   -1 ± 6 kcal/mol
PdTe + CaTe: no products of lower energy found
ScCl3 + YCl3: no products of lower energy found
CaI2 + Bi: no products of lower energy found
CdBr2 + Rh: no products of lower energy found